# Mg6YTi polymorphs (calculated, ±1.2 kcal/mol)

1) Amm2, 182.4 Å³ per formula unit, energy above the lowest 5.3 kcal/mol; a = 4.981 Å, b = 6.968 Å, c = 10.512 Å
   Y (0.500, 0.500, 0.379): 12 Mg at 3.09–3.51 Å, 2 Ti at 3.70 Å
   Mg (0.500, 0.230, 0.145): 7 Mg at 3.01–3.32 Å, 2 Y at 3.09–3.23 Å, 2 Ti at 3.13 Å
   Mg (0.500, 0.500, 0.923): 8 Mg at 3.01–3.32 Å, 2 Ti at 3.23 Å, 2 Y at 3.51 Å
   Mg (0.000, 0.276, 0.852): 7 Mg at 3.03–3.30 Å, 2 Ti at 3.12–3.21 Å, 2 Y at 3.16 Å
   Mg (0.000, 0.500, 0.586): 8 Mg at 3.03–3.20 Å, 2 Y at 3.31 Å, 2 Ti at 3.50 Å
   Ti (0.000, 0.500, 0.118): 12 Mg at 3.12–3.50 Å, 2 Y at 3.70 Å

2) P4/mmm, 181.4 Å³ per formula unit, energy above the lowest 0.0 kcal/mol; a = 6.859 Å, c = 3.857 Å
   Y (0.500, 0.500, 0.500): 12 Mg at 3.22–3.43 Å, 2 Y at 3.86 Å
   Mg (0.000, 0.500, 0.500): 8 Mg at 3.10 Å, 2 Y at 3.43 Å, 2 Ti at 3.43 Å
   Mg (0.234, 0.234, 0.000): 2 Ti at 2.98 Å, 6 Mg at 3.10–3.22 Å, 2 Y at 3.22 Å
   Ti (0.000, 0.000, 0.500): 12 Mg at 2.98–3.43 Å, 2 Ti at 3.86 Å

# Mg6YTiO8 polymorphs (±7 meV/atom)

1) P4/mmm, 164.0 Å³ per formula unit, energy above the lowest 0 meV/atom
   Y: 6 O at 2.17–2.29 Å
   Mg: 6 O at 2.05–2.28 Å
   Ti: 6 O at 2.17–2.29 Å
   O: 2 to 6 Mg at 2.05–2.28 Å, 0 to 2 Y at 2.17–2.29 Å, 0 to 2 Ti at 2.17–2.29 Å

2) P4/mmm, 168.6 Å³ per formula unit, energy above the lowest 77 meV/atom
   Y: 6 O at 2.19–2.21 Å
   Mg: 6 O at 2.06–2.34 Å
   Ti: 6 O at 2.19 Å
   O: 4 to 6 Mg at 2.06–2.34 Å, 0 to 2 Ti at 2.19 Å, 0 to 2 Y at 2.19–2.21 Å